HgH2C6N2Cl4 polymorphs (calculated, from a machine-learned potential, ±10 kJ/mol)

a) P1, 274.6 Å³ per formula unit, energy above the lowest 0.0 kJ/mol
   Hg: 1 C at 2.01–2.05 Å, 2 Cl at 2.27–3.24 Å
   H: 1 N at 1.02–1.06 Å
   C: 1 to 3 C at 1.33–1.54 Å, 0 to 1 N at 1.30–1.47 Å, 0 to 1 Hg at 2.01–2.05 Å, 0 to 1 Cl at 1.67–1.75 Å
   N: 1 H at 1.02–1.06 Å, 2 C at 1.30–1.47 Å
   Cl: 0 to 1 C at 1.67–1.75 Å, 0 to 2 Hg at 2.27–3.24 Å
b) P1, 314.3 Å³ per formula unit, energy above the lowest 287.4 kJ/mol
   Hg: 1 C at 2.00 Å, 2 to 3 Cl at 2.29–3.18 Å
   H: 1 Cl at 1.28–1.30 Å
   C: 0 to 1 C at 1.20 Å, 0 to 1 N at 1.17–1.31 Å, 0 to 1 Hg at 2.00 Å, 0 to 1 Cl at 1.62 Å
   N: 2 C at 1.17–1.31 Å
   Cl: 0 to 1 H at 1.28–1.30 Å, 0 to 2 Hg at 2.29–3.18 Å, 0 to 1 C at 1.62 Å

* * *

Hg3X2Cl2 (I2_13), X = S, Se and Te (±0.03 eV per atom)

| compound | a (Å) | energy of formation (eV per formula unit) |
| --- | --- | --- |
| Hg3S2Cl2 | 8.881 | -3.77 |
| Hg3Se2Cl2 | 8.991 | -3.99 |
| Hg3Te2Cl2 | 9.231 | -3.66 |

* * *

Lowest-energy products of mixtures of solids, 0 K

HgCl2 + Be ⟶ Hg + BeCl2   -271 ± 8 kJ/mol
Tm2S3 + Y2S3: no products of lower energy found
18 CoS + Os ⟶ 2 Co9S8 + OsS2   -363 ± 120 kJ/mol
P2Se5 + 2 Pr2Se3 ⟶ Se + 2 PSe + 4 PrSe2   -103 ± 60 kJ/mol
3 CuBr2 + 2 Al ⟶ 3 Cu + 2 AlBr3   -622 ± 20 kJ/mol
ScCl3 + SbCl3: no products of lower energy found